Crystal structure (calculated, ±0.7 kcal/mol per atom)

Ba2InO3F
Space group P4/nmm (No. 129), 14 atoms in the conventional cell
Cell: a = 4.142 Å, c = 13.883 Å
Ba ×2; neighbours 9 O at 2.56–3.00 Å
Ba ×2; neighbours 4 O at 2.67 Å, 5 F at 2.67–3.00 Å
In ×2; neighbours 5 O at 2.10 Å, 1 F at 2.70 Å
O ×4; neighbours 2 In at 2.10 Å, 4 Ba at 2.67–3.00 Å
O ×2; neighbours 1 In at 2.10 Å, 5 Ba at 2.56–2.94 Å
F ×2; neighbours 5 Ba at 2.67–3.00 Å, 1 In at 2.70 Å
Volume 119.1 Å³ per formula unit, formation energy -466 kcal/mol


Crystal structures (±0.03 eV per atom)

### Ba18In8S21F18
Space group P4_2/ncm (No. 138), 260 atoms in the conventional cell, origin choice 2
Cell: a = 22.032 Å, c = 12.567 Å
Ba ×16 at 0.5556 0.1556 0.8686; neighbours 4 F at 2.59–2.68 Å, 5 S at 3.25–3.99 Å
Ba ×16 at 0.5540 0.3517 0.8763; neighbours 4 F at 2.66–2.71 Å, 5 S at 3.17–4.05 Å
Ba ×16 at 0.2502 0.6506 0.6243; neighbours 8 F at 2.65–2.73 Å, 1 S at 4.05 Å
Ba ×16 at 0.0403 0.2505 0.6205; neighbours 2 F at 2.61–2.64 Å, 6 S at 3.15–3.47 Å
Ba ×4 at 0.0000 0.0000 0.5000; neighbours 6 S at 3.04 Å
Ba ×4 at 0.2500 0.2500 0.7045; neighbours 10 S at 3.11–3.89 Å
In ×8 at 0.1616 0.1616 0.9274; neighbours 5 S at 2.47–2.77 Å
In ×8 at 0.0751 0.0751 0.1666; neighbours 4 S at 2.38–2.54 Å
In ×8 at 0.0821 0.0821 0.6910; neighbours 4 S at 2.42–2.48 Å
In ×8 at 0.1600 0.3400 0.9213; neighbours 5 S at 2.50–2.83 Å
S ×8 at 0.0821 0.0821 0.8836; neighbours 2 In at 2.42–2.54 Å, 2 Ba at 3.34 Å
S ×8 at 0.0815 0.0815 0.3666; neighbours 2 In at 2.52–2.54 Å, 3 Ba at 3.04–3.43 Å
S ×8 at 0.1547 0.1547 0.1235; neighbours 2 In at 2.47–2.54 Å, 3 Ba at 3.14–3.27 Å
S ×8 at 0.1563 0.1563 0.6197; neighbours 2 In at 2.48–2.50 Å, 3 Ba at 3.11–3.29 Å
S ×16 at 0.0989 0.2502 0.8641; neighbours 2 In at 2.50–2.52 Å, 5 Ba at 3.32–4.05 Å
S ×4 at 0.2500 0.2500 0.9525; neighbours 4 In at 2.77–2.83 Å, 2 Ba at 3.12–3.17 Å
S ×16 at 0.1161 0.9827 0.6273; neighbours 1 In at 2.45 Å, 5 Ba at 3.04–3.47 Å
S ×16 at 0.1201 0.9796 0.1251; neighbours 1 In at 2.38 Å, 5 Ba at 3.15–4.05 Å
F ×4 at 0.7500 0.2500 0.7500; neighbours 4 Ba at 2.70 Å
F ×8 at 0.1524 0.6524 0.5000; neighbours 4 Ba at 2.66 Å
F ×16 at 0.5518 0.2531 0.7541; neighbours 4 Ba at 2.59–2.72 Å
F ×16 at 0.5524 0.2503 0.9917; neighbours 4 Ba at 2.60–2.73 Å
F ×8 at 0.6510 0.1510 0.0000; neighbours 4 Ba at 2.68 Å
F ×16 at 0.1537 0.6528 0.7500; neighbours 4 Ba at 2.61–2.71 Å
F ×4 at 0.7500 0.2500 0.0000; neighbours 4 Ba at 2.69 Å
Volume 1524.9 Å³ per formula unit, formation energy -175.52 eV per formula unit

### Ba7In2Se6F8
Space group C2/m (No. 12), 46 atoms in the conventional cell
Cell: a = 23.902 Å, b = 4.369 Å, c = 10.805 Å, β = 106.90 °
Ba ×2 at 0.0000 0.0000 0.0000; neighbours 8 F at 2.69–2.80 Å
Ba ×4 at 0.1729 0.0000 0.2397; neighbours 4 F at 2.57–2.66 Å, 5 Se at 3.39–3.64 Å
Ba ×4 at 0.1346 0.5000 0.8983; neighbours 4 F at 2.54–3.02 Å, 5 Se at 3.43–3.60 Å
Ba ×4 at 0.4570 0.0000 0.6434; neighbours 4 F at 2.53–3.09 Å, 5 Se at 3.41–3.59 Å
In ×4 at 0.1723 0.0000 0.6231; neighbours 4 Se at 2.51–2.65 Å
Se ×4 at 0.1902 0.5000 0.5004; neighbours 2 In at 2.65 Å, 4 Ba at 3.41–3.64 Å
Se ×4 at 0.0675 0.0000 0.6312; neighbours 1 In at 2.53 Å, 6 Ba at 3.46–3.60 Å
Se ×4 at 0.2381 0.0000 0.8512; neighbours 1 In at 2.51 Å, 5 Ba at 3.39–3.45 Å
F ×4 at 0.1167 0.5000 0.1641; neighbours 4 Ba at 2.57–3.09 Å
F ×4 at 0.4353 0.5000 0.7385; neighbours 4 Ba at 2.53–2.80 Å
F ×4 at 0.1130 0.0000 0.9955; neighbours 4 Ba at 2.54–2.72 Å
F ×4 at 0.0233 0.5000 0.8783; neighbours 4 Ba at 2.57–2.69 Å
Volume 539.8 Å³ per formula unit, formation energy -68.57 eV per formula unit